## Crystal structures (calculated, ±0.03 eV per atom)

Sm3B3O7
Space group Pm (No. 6), 26 atoms in the conventional cell
Cell: a = 3.910 Å, b = 25.531 Å, c = 3.935 Å, β = 118.29 °
Sm ×2 at 0.9907 0.9182 0.9844; neighbours 6 O at 2.41–2.49 Å, 2 B at 2.65–2.67 Å
Sm ×2 at 0.0023 0.4188 0.9897; neighbours 7 O at 2.27–2.58 Å, 1 B at 2.66 Å
Sm ×2 at 0.0023 0.7551 0.9898; neighbours 7 O at 2.26–2.57 Å, 1 B at 2.67 Å
B ×2 at 0.7551 0.1632 0.5083; neighbours 2 O at 1.38 Å, 2 Sm at 2.65–2.67 Å
B ×1 at 0.7574 0.5000 0.5110; neighbours 2 O at 1.38 Å, 2 Sm at 2.66 Å
B ×1 at 0.2287 0.0000 0.4638; neighbours 2 O at 1.38 Å, 2 Sm at 2.67 Å
B ×2 at 0.4746 0.3317 0.7265; neighbours 3 O at 1.36–1.39 Å
O ×2 at 0.6578 0.2107 0.3168; neighbours 1 B at 1.38 Å, 3 Sm at 2.42–2.49 Å
O ×2 at 0.6515 0.8838 0.3116; neighbours 1 B at 1.38 Å, 3 Sm at 2.41–2.49 Å
O ×2 at 0.6572 0.5473 0.3155; neighbours 1 B at 1.38 Å, 3 Sm at 2.42–2.49 Å
O ×2 at 0.8703 0.3316 0.9325; neighbours 1 B at 1.36 Å, 2 Sm at 2.26 Å
O ×2 at 0.3294 0.0472 0.6565; neighbours 1 B at 1.38 Å, 3 Sm at 2.41–2.49 Å
O ×2 at 0.3077 0.3811 0.6403; neighbours 1 B at 1.39 Å, 3 Sm at 2.41–2.58 Å
O ×2 at 0.3081 0.7178 0.6406; neighbours 1 B at 1.39 Å, 3 Sm at 2.41–2.57 Å
Volume 172.9 Å³ per formula unit, formation energy -37.50 eV per formula unit

SnB4O7
Space group Pmn2_1 (No. 31), 24 atoms in the conventional cell
Cell: a = 10.808 Å, b = 4.423 Å, c = 4.211 Å
Sn ×2 at 0.5000 0.3233 0.6066; neighbours 5 O at 2.29–2.65 Å
B ×4 at 0.8774 0.1729 0.5561; neighbours 4 O at 1.43–1.55 Å
B ×4 at 0.2490 0.3237 0.0268; neighbours 4 O at 1.41–1.54 Å
O ×2 at 0.5000 0.7283 0.9459; neighbours 2 B at 1.47 Å, 1 Sn at 2.29 Å
O ×4 at 0.7801 0.3698 0.3818; neighbours 3 B at 1.52–1.55 Å
O ×4 at 0.8581 0.8578 0.4746; neighbours 2 B at 1.44 Å, 1 Sn at 2.32 Å
O ×4 at 0.8624 0.2259 0.8879; neighbours 2 B at 1.41–1.43 Å, 1 Sn at 2.65 Å
Volume 100.7 Å³ per formula unit, formation energy -30.12 eV per formula unit